## Crystal structures (computed, machine-learned potential, ±3 kJ/mol per atom)

### LiCrV2O6
Space group P1 (No. 1), 20 atoms in the conventional cell
Cell: a = 4.913 Å, b = 4.942 Å, c = 9.425 Å, α = 90.04 °, β = 104.81 °, γ = 119.60 °
Li ×1 at 0.2862 0.1469 0.4308; neighbours 6 O at 1.97–2.26 Å
Li ×1 at 0.2742 0.6392 0.9285; neighbours 6 O at 1.93–2.29 Å
V ×1 at 0.0023 0.4993 0.5066; neighbours 6 O at 1.78–2.14 Å, 1 Cr at 2.72 Å
V ×1 at 0.0251 0.0241 0.0074; neighbours 6 O at 1.73–2.23 Å, 1 Cr at 2.74 Å
V ×1 at 0.4883 0.2464 0.7490; neighbours 6 O at 1.76–2.11 Å
V ×1 at 0.5098 0.7678 0.2484; neighbours 6 O at 1.77–2.14 Å
Cr ×1 at 0.8112 0.4039 0.2049; neighbours 6 O at 1.94–2.01 Å, 1 V at 2.72 Å
Cr ×1 at 0.8011 0.8995 0.7036; neighbours 6 O at 1.94–2.01 Å, 1 V at 2.74 Å
O ×1 at 0.3916 0.8831 0.6065; neighbours 2 V at 1.91–2.02 Å, 1 Cr at 1.95 Å, 1 Li at 2.22 Å
O ×1 at 0.3838 0.3638 0.1036; neighbours 2 V at 1.73–2.14 Å, 1 Cr at 1.98 Å, 1 Li at 2.27 Å
O ×1 at 0.7424 0.5162 0.6031; neighbours 2 V at 1.78–2.11 Å, 1 Cr at 1.97 Å, 1 Li at 2.26 Å
O ×1 at 0.7322 0.0148 0.1058; neighbours 2 V at 1.88–1.98 Å, 1 Cr at 1.95 Å, 1 Li at 2.29 Å
O ×1 at 0.0933 0.2139 0.6055; neighbours 2 V at 1.86–1.99 Å, 1 Cr at 1.95 Å, 1 Li at 2.20 Å
O ×1 at 0.1033 0.7152 0.1062; neighbours 2 V at 1.93–1.99 Å, 1 Cr at 1.95 Å, 1 Li at 2.16 Å
O ×1 at 0.8627 0.2157 0.8511; neighbours 2 V at 1.92–1.96 Å, 1 Cr at 1.94 Å, 1 Li at 2.02 Å
O ×1 at 0.8524 0.7386 0.3442; neighbours 2 V at 1.77–2.14 Å, 1 Cr at 2.01 Å, 1 Li at 2.03 Å
O ×1 at 0.2072 0.9670 0.8480; neighbours 2 V at 1.86–2.02 Å, 1 Li at 1.93 Å, 1 Cr at 1.97 Å
O ×1 at 0.2108 0.4918 0.3535; neighbours 1 Cr at 1.94 Å, 2 V at 1.94–1.98 Å, 1 Li at 2.01 Å
O ×1 at 0.6071 0.6100 0.8457; neighbours 2 V at 1.76–2.23 Å, 1 Cr at 2.01 Å, 1 Li at 2.05 Å
O ×1 at 0.6150 0.1427 0.3495; neighbours 2 V at 1.85–2.04 Å, 1 Li at 1.97 Å, 1 Cr at 1.97 Å
Volume 95.1 Å³ per formula unit, formation energy -2340 kJ/mol

### Li4Cr3V5O16
Space group Cm (No. 8), 56 atoms in the conventional cell
Cell: a = 9.879 Å, b = 5.822 Å, c = 9.380 Å, β = 91.02 °
Li ×2 at 0.8349 0.5000 0.8960; neighbours 4 O at 1.92–1.94 Å
Li ×2 at 0.4957 0.5000 0.9966; neighbours 4 O at 1.73–1.93 Å
Li ×2 at 0.5045 0.5000 0.4932; neighbours 4 O at 1.76–1.94 Å
Li ×2 at 0.1656 0.5000 0.3938; neighbours 4 O at 1.91–1.95 Å
V ×4 at 0.0925 0.7474 0.7155; neighbours 6 O at 1.85–2.01 Å
V ×2 at 0.8387 0.5000 0.4863; neighbours 6 O at 1.99–2.04 Å
V ×2 at 0.6703 0.5000 0.2190; neighbours 6 O at 1.84–2.08 Å
V ×2 at 0.1605 0.5000 0.9948; neighbours 6 O at 1.84–2.12 Å
Cr ×4 at 0.9115 0.7421 0.2122; neighbours 6 O at 1.94–2.06 Å
Cr ×2 at 0.3354 0.5000 0.7126; neighbours 6 O at 1.93–2.00 Å
O ×4 at 0.9292 0.7514 0.6047; neighbours 2 V at 1.90–2.03 Å, 1 Li at 1.94 Å, 1 Cr at 2.00 Å
O ×2 at 0.9794 0.5000 0.3368; neighbours 1 Li at 1.91 Å, 2 Cr at 1.94 Å, 1 V at 1.99 Å
O ×2 at 0.8181 0.5000 0.1017; neighbours 1 V at 1.84 Å, 1 Li at 1.94 Å, 2 Cr at 1.97 Å
O ×2 at 0.5009 0.5000 0.3053; neighbours 1 Li at 1.76 Å, 1 V at 1.87 Å, 2 Cr at 1.94 Å
O ×2 at 0.5076 0.5000 0.8125; neighbours 1 Li at 1.73 Å, 1 Cr at 1.93 Å, 2 V at 1.93 Å
O ×4 at 0.7547 0.7202 0.3406; neighbours 2 V at 1.90–2.04 Å, 1 Li at 1.92 Å, 1 Cr at 1.98 Å
O ×2 at 0.3238 0.5000 0.0920; neighbours 1 V at 1.84 Å, 1 Li at 1.93 Å, 2 Cr at 2.06 Å
O ×2 at 0.6709 0.5000 0.6049; neighbours 1 Li at 1.93 Å, 3 V at 1.97–2.01 Å
O ×4 at 0.2396 0.7228 0.8387; neighbours 2 V at 1.85–2.12 Å, 1 Li at 1.94 Å, 1 Cr at 2.00 Å
O ×2 at 0.1666 0.5000 0.6015; neighbours 2 V at 1.94 Å, 1 Li at 1.95 Å, 1 Cr at 1.95 Å
O ×4 at 0.0774 0.7463 0.0957; neighbours 2 V at 1.91–2.08 Å, 1 Li at 1.92 Å, 1 Cr at 1.99 Å
O ×2 at 0.0227 0.5000 0.8447; neighbours 1 Li at 1.92 Å, 3 V at 1.94–2.01 Å
Volume 269.7 Å³ per formula unit, formation energy -6610 kJ/mol

### Li4Cr5V3O16
Space group Cm (No. 8), 56 atoms in the conventional cell
Cell: a = 9.884 Å, b = 5.780 Å, c = 9.374 Å, β = 90.86 °
Li ×2 at 0.6680 0.0000 0.1072; neighbours 4 O at 1.90–1.96 Å
Li ×2 at 0.0056 0.0000 0.0033; neighbours 4 O at 1.73–1.95 Å
Li ×2 at 0.9939 0.0000 0.5051; neighbours 4 O at 1.74–1.93 Å
Li ×2 at 0.3361 0.0000 0.6070; neighbours 4 O at 1.88–1.94 Å
V ×4 at 0.4143 0.2442 0.2867; neighbours 6 O at 1.88–1.98 Å, 1 V at 2.82 Å
V ×2 at 0.8309 0.0000 0.7906; neighbours 6 O at 1.84–1.92 Å
Cr ×4 at 0.5877 0.2460 0.7854; neighbours 6 O at 1.93–2.02 Å
Cr ×2 at 0.6650 0.0000 0.5175; neighbours 6 O at 1.97–2.04 Å
Cr ×2 at 0.1682 0.0000 0.2871; neighbours 6 O at 1.93–2.01 Å
Cr ×2 at 0.3327 0.0000 0.0145; neighbours 6 O at 1.95–2.04 Å
O ×4 at 0.5740 0.2508 0.3975; neighbours 1 V at 1.88 Å, 1 Li at 1.93 Å, 2 Cr at 2.01–2.04 Å
O ×2 at 0.5206 0.0000 0.6595; neighbours 1 Li at 1.88 Å, 3 Cr at 1.96 Å
O ×2 at 0.6766 0.0000 0.8986; neighbours 1 V at 1.84 Å, 1 Li at 1.96 Å, 2 Cr at 1.97 Å
O ×2 at 0.9969 0.0000 0.6902; neighbours 1 Li at 1.74 Å, 1 V at 1.90 Å, 2 Cr at 1.93 Å
O ×2 at 0.9961 0.0000 0.1876; neighbours 1 Li at 1.73 Å, 1 Cr at 1.93 Å, 2 V at 1.93 Å
O ×4 at 0.7464 0.2150 0.6601; neighbours 1 V at 1.92 Å, 1 Li at 1.94 Å, 2 Cr at 1.98 Å
O ×2 at 0.1651 0.0000 0.9011; neighbours 1 Li at 1.86 Å, 3 Cr at 1.95–1.97 Å
O ×2 at 0.8308 0.0000 0.3921; neighbours 1 Li at 1.92 Å, 2 V at 1.97 Å, 1 Cr at 2.03 Å
O ×4 at 0.2634 0.2217 0.1614; neighbours 1 V at 1.89 Å, 1 Li at 1.93 Å, 2 Cr at 1.99–2.01 Å
O ×2 at 0.3351 0.0000 0.4000; neighbours 2 V at 1.94 Å, 1 Li at 1.94 Å, 1 Cr at 1.95 Å
O ×4 at 0.4129 0.2587 0.8948; neighbours 1 V at 1.88 Å, 1 Li at 1.95 Å, 2 Cr at 2.02 Å
O ×2 at 0.4829 0.0000 0.1584; neighbours 1 Li at 1.90 Å, 2 V at 1.98 Å, 1 Cr at 1.99 Å
Volume 267.7 Å³ per formula unit, formation energy -6452 kJ/mol